## Crystal structures (calculated, ±1.2 kcal/mol per atom)

LaGe
Space group Cmcm (No. 63), 16 atoms in the conventional cell
Cell: a = 4.536 Å, b = 13.705 Å, c = 6.750 Å
La ×4 at 0.0000 0.5491 0.7500; neighbours 8 Ge at 3.13–3.30 Å, 9 La at 3.63–4.54 Å
La ×4 at 0.0000 0.7248 0.2500; neighbours 6 Ge at 3.15–3.19 Å, 11 La at 3.75–4.54 Å
Ge ×8 at 0.0000 0.9025 0.9448; neighbours 2 Ge at 2.63–2.77 Å, 7 La at 3.13–3.30 Å
Volume 52.5 Å³ per formula unit, formation energy -43 kcal/mol

La2Ge3
Space group Imm2 (No. 44), 10 atoms in the conventional cell
Cell: a = 4.131 Å, b = 4.279 Å, c = 14.474 Å
La ×2 at 0.0000 0.0000 0.2503; neighbours 8 Ge at 3.09–3.28 Å, 8 La at 4.13–4.28 Å
La ×2 at 0.0000 0.5000 0.0002; neighbours 10 Ge at 3.18–3.37 Å, 8 La at 4.13–4.28 Å
Ge ×2 at 0.5000 0.0000 0.0918; neighbours 1 Ge at 2.45 Å, 6 La at 3.09–3.26 Å
Ge ×2 at 0.5000 0.5000 0.3204; neighbours 2 Ge at 2.54 Å, 6 La at 3.14–3.37 Å
Ge ×2 at 0.0000 0.5000 0.4224; neighbours 3 Ge at 2.45–2.54 Å, 6 La at 3.18–3.28 Å
Volume 127.9 Å³ per formula unit, formation energy -90 kcal/mol

La5Ge3
Space group C2/m (No. 12), 32 atoms in the conventional cell
Cell: a = 8.832 Å, b = 15.121 Å, c = 7.089 Å, β = 90.79 °
La ×4 at 0.5000 0.1911 0.5000; neighbours 6 Ge at 3.14–3.32 Å, 10 La at 3.62–4.76 Å
La ×4 at 0.5000 0.8582 0.0000; neighbours 6 Ge at 3.20–3.34 Å, 9 La at 3.58–4.29 Å
La ×8 at 0.8664 0.1218 0.2187; neighbours 4 Ge at 3.10–3.35 Å, 10 La at 3.58–4.61 Å
La ×4 at 0.2266 0.0000 0.2960; neighbours 4 Ge at 3.07–3.18 Å, 11 La at 3.71–4.97 Å
Ge ×8 at 0.6963 0.3010 0.2186; neighbours 8 La at 3.07–3.35 Å
Ge ×4 at 0.5821 0.0000 0.3206; neighbours 8 La at 3.14–3.24 Å
Volume 236.7 Å³ per formula unit, formation energy -143 kcal/mol

LiLaGe2
Space group Pnma (No. 62), 16 atoms in the conventional cell
Cell: a = 7.862 Å, b = 3.987 Å, c = 10.796 Å
Li ×4 at 0.9930 0.2500 0.8894; neighbours 5 Ge at 2.59–2.73 Å, 2 Li at 3.11 Å, 5 La at 3.52–3.83 Å
La ×4 at 0.1393 0.2500 0.3662; neighbours 9 Ge at 3.13–3.42 Å, 5 Li at 3.52–3.83 Å, 6 La at 3.99–4.66 Å
Ge ×4 at 0.2194 0.2500 0.0683; neighbours 2 Ge at 2.53 Å, 3 Li at 2.63 Å, 4 La at 3.16–3.38 Å
Ge ×4 at 0.6597 0.2500 0.8177; neighbours 2 Ge at 2.53 Å, 2 Li at 2.59–2.73 Å, 5 La at 3.13–3.42 Å
Volume 84.6 Å³ per formula unit, formation energy -70 kcal/mol

LaMn2Ge2
Space group I4/mmm (No. 139), 10 atoms in the conventional cell
Cell: a = 4.178 Å, c = 10.989 Å
La ×2 at 0.5000 0.5000 0.5000; neighbours 8 Ge at 3.23 Å, 8 Mn at 3.45 Å, 4 La at 4.18 Å
Mn ×4 at 0.5000 0.0000 0.7500; neighbours 4 Ge at 2.54 Å, 4 Mn at 2.95 Å, 4 La at 3.45 Å
Ge ×4 at 0.0000 0.0000 0.6193; neighbours 4 Mn at 2.54 Å, 1 Ge at 2.62 Å, 4 La at 3.23 Å
Volume 95.9 Å³ per formula unit, formation energy -71 kcal/mol
Same arrangement of atoms: SrCu2As2, PrAl2Ga2, GdZn2Ga2, CaRh2Ge2

LaMnGe
Space group P4/nmm (No. 129), 6 atoms in the conventional cell, origin choice 2
Cell: a = 4.249 Å, c = 7.426 Å
La ×2 at 0.7500 0.7500 0.3346; neighbours 6 Ge at 3.15–4.04 Å, 4 Mn at 3.27 Å, 8 La at 3.88–4.25 Å
Mn ×2 at 0.2500 0.7500 0.0000; neighbours 4 Ge at 2.63 Å, 4 Mn at 3.00 Å, 4 La at 3.27 Å
Ge ×2 at 0.2500 0.2500 0.2091; neighbours 4 Mn at 2.63 Å, 6 La at 3.15–4.04 Å
Volume 67.0 Å³ per formula unit, formation energy -43 kcal/mol

NaLa9Ge6O26
Space group P3 (No. 143), 42 atoms in the conventional cell
Cell: a = 9.819 Å, c = 7.265 Å
Na ×1 at 0.6667 0.3333 0.4874; neighbours 6 O at 2.44–2.54 Å
La ×1 at 0.0000 0.0000 1.0000; neighbours 9 O at 2.44–2.82 Å
La ×1 at 0.0000 0.0000 0.5001; neighbours 9 O at 2.45–2.81 Å
La ×1 at 0.6667 0.3333 0.9935; neighbours 9 O at 2.50–2.74 Å
La ×3 at 0.5742 0.8938 0.7460; neighbours 8 O at 2.32–3.11 Å
La ×3 at 0.0896 0.4342 0.2499; neighbours 7 O at 2.34–2.65 Å
Ge ×3 at 0.7052 0.6335 0.7455; neighbours 4 O at 1.73–1.76 Å
Ge ×3 at 0.9597 0.6920 0.2488; neighbours 4 O at 1.72–1.76 Å
O ×3 at 0.8283 0.8384 0.7514; neighbours 1 Ge at 1.75 Å, 3 La at 2.44–2.81 Å
O ×3 at 0.8521 0.4905 0.2465; neighbours 1 Ge at 1.72 Å, 1 Na at 2.44 Å, 2 La at 2.50–2.65 Å
O ×3 at 0.8576 0.7964 0.2503; neighbours 1 Ge at 1.76 Å, 3 La at 2.48–2.54 Å
O ×3 at 0.8116 0.5369 0.7359; neighbours 1 Ge at 1.73 Å, 2 La at 2.51–2.58 Å, 1 Na at 2.54 Å
O ×3 at 0.5897 0.5633 0.9451; neighbours 1 Ge at 1.76 Å, 3 La at 2.45–2.74 Å
O ×3 at 0.0843 0.7689 0.4395; neighbours 1 Ge at 1.75 Å, 3 La at 2.44–2.81 Å
O ×3 at 0.0858 0.7687 0.0569; neighbours 1 Ge at 1.76 Å, 3 La at 2.46–2.82 Å
O ×3 at 0.5662 0.5992 0.5747; neighbours 1 Ge at 1.75 Å, 3 La at 2.42–3.11 Å
O ×1 at 0.3333 0.6667 0.7884; neighbours 3 La at 2.32 Å
O ×1 at 0.3333 0.6667 0.2589; neighbours 3 La at 2.34 Å
Volume 606.6 Å³ per formula unit, formation energy -2985 kcal/mol

Na5La3GeP6O24
Space group P1 (No. 1), 117 atoms in the conventional cell
Cell: a = 8.963 Å, b = 8.984 Å, c = 21.778 Å, α = 90.38 °, β = 90.01 °, γ = 118.96 °
Na: neighbours 6 to 8 O at 2.12–3.00 Å
La: neighbours 6 to 9 O at 2.23–3.40 Å
Ge: neighbours 5 to 6 O at 1.79–2.10 Å
P: neighbours 4 O at 1.49–1.61 Å
O: neighbours 1 P at 1.49–1.61 Å, 0 to 2 La at 2.23–3.40 Å, 0 to 3 Na at 2.12–3.00 Å, 0 to 1 Ge at 1.79–2.10 Å
Volume 511.5 Å³ per formula unit, formation energy -2539 kcal/mol

---

## Crystal structures (±0.03 eV per atom)

Na5La3Si3GeS3O24
Space group P1 (No. 1), 117 atoms in the conventional cell
Cell: a = 8.784 Å, b = 9.227 Å, c = 23.047 Å, α = 85.48 °, β = 84.75 °, γ = 61.69 °
Na: neighbours 4 to 8 O at 2.18–3.04 Å
La: neighbours 7 to 9 O at 2.25–3.38 Å
Si: neighbours 4 O at 1.58–1.73 Å
Ge: neighbours 4 O at 1.69–1.84 Å
S: neighbours 4 O at 1.44–1.54 Å
O: neighbours 0 to 1 S at 1.44–1.54 Å, 0 to 2 La at 2.25–3.38 Å, 0 to 3 Na at 2.18–3.04 Å, 0 to 1 Si at 1.58–1.73 Å, 0 to 1 Ge at 1.69–1.84 Å
Volume 545.4 Å³ per formula unit, formation energy -100.89 eV per formula unit

Na10La4Si7Ge4S5O48
Space group P1 (No. 1), 234 atoms in the conventional cell
Cell: a = 9.309 Å, b = 14.962 Å, c = 22.833 Å, α = 102.82 °, β = 90.45 °, γ = 91.24 °
Na: neighbours 4 to 8 O at 2.15–3.04 Å
La: neighbours 8 to 10 O at 2.24–3.36 Å
Si: neighbours 4 O at 1.56–1.75 Å
Ge: neighbours 4 O at 1.70–1.86 Å
S: neighbours 4 O at 1.42–1.57 Å
O: neighbours 0 to 1 S at 1.42–1.57 Å, 0 to 3 Na at 2.15–3.04 Å, 0 to 2 La at 2.24–3.36 Å, 0 to 1 Si at 1.56–1.75 Å, 0 to 1 Ge at 1.70–1.86 Å
Volume 1033.2 Å³ per formula unit, formation energy -194.00 eV per formula unit

NaLaSiGeS2O12
Space group Cc (No. 9), 216 atoms in the conventional cell
Cell: a = 14.537 Å, b = 8.993 Å, c = 24.318 Å, β = 99.54 °
Na ×4 at 0.4708 0.4691 0.4977; neighbours 6 O at 2.21–3.05 Å
Na ×4 at 0.2629 0.8968 0.1582; neighbours 7 O at 2.40–3.01 Å
Na ×4 at 0.6614 0.0183 0.8496; neighbours 6 O at 2.26–2.85 Å
La ×4 at 0.5065 0.5084 0.3471; neighbours 7 O at 2.26–2.63 Å
La ×4 at 0.3707 0.0236 0.0245; neighbours 8 O at 2.22–3.16 Å
La ×4 at 0.6647 0.9996 0.6794; neighbours 7 O at 2.31–2.93 Å
Si ×4 at 0.5249 0.1708 0.7523; neighbours 4 O at 1.57–1.69 Å
Si ×4 at 0.5209 0.1415 0.4275; neighbours 4 O at 1.58–1.70 Å
Si ×4 at 0.8317 0.1589 0.0907; neighbours 4 O at 1.59–1.69 Å
Ge ×4 at 0.5258 0.3874 0.6523; neighbours 4 O at 1.72–1.78 Å
Ge ×4 at 0.4091 0.0059 0.3183; neighbours 4 O at 1.72–1.77 Å
Ge ×4 at 0.6713 0.0652 0.9916; neighbours 4 O at 1.71–1.80 Å
S ×4 at 0.1195 0.1107 0.7342; neighbours 4 O at 1.43–1.59 Å
S ×4 at 0.3077 0.6957 0.7824; neighbours 4 O at 1.43–1.55 Å
S ×4 at 0.3169 0.7852 0.3807; neighbours 4 O at 1.43–1.57 Å
S ×4 at 0.1575 0.1369 0.4412; neighbours 4 O at 1.44–1.57 Å
S ×4 at 0.6633 0.6998 0.0785; neighbours 4 O at 1.43–1.57 Å
S ×4 at 0.5469 0.2240 0.0694; neighbours 4 O at 1.42–1.55 Å
O ×4 at 0.5164 0.2180 0.6844; neighbours 1 Si at 1.69 Å, 1 Ge at 1.73 Å, 1 La at 2.93 Å
O ×4 at 0.5314 0.5488 0.6934; neighbours 1 S at 1.59 Å, 1 Ge at 1.76 Å
O ×4 at 0.8593 0.0547 0.7857; neighbours 1 S at 1.47 Å, 1 La at 2.46 Å
O ×4 at 0.5449 0.6872 0.2896; neighbours 1 Si at 1.57 Å, 1 La at 2.26 Å
O ×4 at 0.7562 0.7863 0.3272; neighbours 1 S at 1.43 Å, 1 Na at 2.35 Å
O ×4 at 0.5833 0.3545 0.2844; neighbours 1 S at 1.44 Å, 1 La at 2.46 Å
O ×4 at 0.3146 0.9350 0.3474; neighbours 1 S at 1.57 Å, 1 Ge at 1.76 Å
O ×4 at 0.5048 0.0303 0.3702; neighbours 1 Si at 1.70 Å, 1 Ge at 1.73 Å, 1 Na at 2.45 Å
O ×4 at 0.1746 0.0702 0.3902; neighbours 1 S at 1.44 Å, 1 La at 2.56 Å
O ×4 at 0.3199 0.1740 0.9388; neighbours 1 S at 1.45 Å, 1 La at 2.49 Å
O ×4 at 0.2205 0.9064 0.9908; neighbours 1 S at 1.44 Å, 1 La at 2.44 Å
O ×4 at 0.4513 0.9024 0.9688; neighbours 1 Si at 1.59 Å, 1 La at 2.22 Å
O ×4 at 0.6006 0.6525 0.0303; neighbours 1 S at 1.43 Å, 1 Na at 2.21 Å
O ×4 at 0.7799 0.0739 0.0317; neighbours 1 Si at 1.69 Å, 1 Ge at 1.71 Å, 1 Na at 3.05 Å
O ×4 at 0.5770 0.1295 0.0220; neighbours 1 S at 1.55 Å, 1 Ge at 1.76 Å, 1 La at 3.16 Å
O ×4 at 0.6544 0.1416 0.5902; neighbours 1 S at 1.46 Å, 1 La at 2.50 Å
O ×4 at 0.5285 0.8910 0.6094; neighbours 1 S at 1.47 Å, 2 La at 2.58–2.92 Å
O ×4 at 0.7812 0.8800 0.6420; neighbours 1 Si at 1.59 Å, 1 La at 2.32 Å, 1 Na at 2.54 Å
O ×4 at 0.1370 0.8824 0.6307; neighbours 1 S at 1.57 Å, 1 Ge at 1.78 Å, 1 Na at 2.71 Å
O ×4 at 0.6178 0.6713 0.5897; neighbours 1 S at 1.42 Å, 1 Na at 2.54 Å
O ×4 at 0.4380 0.4183 0.5969; neighbours 1 Si at 1.68 Å, 1 Ge at 1.72 Å, 1 Na at 2.58 Å
O ×4 at 0.4026 0.7104 0.3722; neighbours 1 S at 1.46 Å, 1 La at 2.50 Å
O ×4 at 0.5130 0.3101 0.4087; neighbours 1 Si at 1.58 Å, 1 La at 2.32 Å, 1 Na at 2.75 Å
O ×4 at 0.5600 0.6204 0.4472; neighbours 1 S at 1.46 Å, 1 Na at 2.36 Å, 1 La at 2.63 Å
O ×4 at 0.4223 0.9004 0.2610; neighbours 1 Si at 1.67 Å, 1 Ge at 1.72 Å
O ×4 at 0.3848 0.1837 0.2880; neighbours 1 S at 1.55 Å, 1 Ge at 1.77 Å
O ×4 at 0.1922 0.9981 0.2381; neighbours 1 S at 1.43 Å, 1 Na at 2.51 Å
O ×4 at 0.2597 0.1565 0.0801; neighbours 1 S at 1.45 Å, 1 La at 2.57 Å, 1 Na at 3.01 Å
O ×4 at 0.3457 0.8331 0.0839; neighbours 1 Si at 1.59 Å, 1 La at 2.31 Å, 1 Na at 2.40 Å
O ×4 at 0.4581 0.2855 0.0429; neighbours 1 S at 1.45 Å, 1 Na at 2.49 Å, 1 La at 2.68 Å
O ×4 at 0.7344 0.7945 0.8577; neighbours 1 S at 1.43 Å, 1 Na at 2.27 Å
O ×4 at 0.6739 0.1920 0.9346; neighbours 1 S at 1.57 Å, 1 Ge at 1.80 Å, 1 Na at 2.57 Å
O ×4 at 0.6314 0.9092 0.9550; neighbours 1 Si at 1.70 Å, 1 Ge at 1.71 Å, 1 Na at 2.85 Å
O ×4 at 0.5981 0.0374 0.7583; neighbours 1 Si at 1.59 Å, 1 Na at 2.26 Å, 1 La at 2.31 Å
O ×4 at 0.6455 0.7446 0.7068; neighbours 1 S at 1.46 Å, 1 La at 2.42 Å, 1 Na at 2.57 Å
O ×4 at 0.7551 0.2109 0.7262; neighbours 1 S at 1.46 Å, 1 La at 2.48 Å
Volume 261.3 Å³ per formula unit, formation energy -40.65 eV per formula unit

Na3LaSi2GeSO12
Space group Cc (No. 9), 80 atoms in the conventional cell
Cell: a = 15.346 Å, b = 8.861 Å, c = 9.957 Å, β = 129.59 °
Na ×4 at 0.3234 0.6063 0.7108; neighbours 8 O at 2.28–3.02 Å
Na ×4 at 0.2071 0.0231 0.8479; neighbours 7 O at 2.20–2.98 Å
Na ×4 at 0.1997 0.3316 0.4972; neighbours 6 O at 2.28–2.99 Å
La ×4 at 0.5740 0.7880 0.0230; neighbours 7 O at 2.35–2.58 Å
Si ×4 at 0.1686 0.3519 0.7681; neighbours 4 O at 1.58–1.70 Å
Si ×4 at 0.4944 0.4326 0.7397; neighbours 4 O at 1.59–1.68 Å
Ge ×4 at 0.4215 0.3236 0.9542; neighbours 4 O at 1.76–1.78 Å
S ×4 at 0.8432 0.4419 0.7403; neighbours 4 O at 1.44–1.49 Å
O ×4 at 0.1657 0.3876 0.9210; neighbours 1 Si at 1.58 Å, 2 Na at 2.30–2.56 Å, 1 La at 2.37 Å
O ×4 at 0.0547 0.0699 0.8719; neighbours 1 Si at 1.59 Å, 1 La at 2.35 Å, 2 Na at 2.53–2.83 Å
O ×4 at 0.9274 0.4988 0.9195; neighbours 1 S at 1.47 Å, 1 La at 2.58 Å, 1 Na at 2.98 Å
O ×4 at 0.9018 0.6712 0.2121; neighbours 1 S at 1.49 Å, 1 Na at 2.31 Å, 1 La at 2.50 Å
O ×4 at 0.9157 0.9989 0.0352; neighbours 1 Si at 1.68 Å, 1 Ge at 1.78 Å, 2 Na at 2.74–3.02 Å
O ×4 at 0.0617 0.7615 0.1134; neighbours 1 Si at 1.69 Å, 1 Ge at 1.76 Å, 1 Na at 2.73 Å
O ×4 at 0.7571 0.6455 0.2329; neighbours 1 S at 1.49 Å, 2 Na at 2.29–2.49 Å, 1 La at 2.52 Å
O ×4 at 0.5739 0.6926 0.2523; neighbours 1 Si at 1.59 Å, 2 Na at 2.28–2.50 Å, 1 La at 2.44 Å
O ×4 at 0.1785 0.5060 0.1818; neighbours 1 Si at 1.59 Å, 2 Na at 2.28–2.51 Å, 1 La at 2.36 Å
O ×4 at 0.2861 0.2464 0.8538; neighbours 1 Si at 1.70 Å, 1 Ge at 1.77 Å, 2 Na at 2.30–2.99 Å
O ×4 at 0.4025 0.3645 0.7619; neighbours 1 Si at 1.67 Å, 1 Ge at 1.78 Å, 2 Na at 2.35–2.50 Å
O ×4 at 0.7930 0.5615 0.6131; neighbours 1 S at 1.44 Å, 2 Na at 2.20–2.65 Å
Volume 260.9 Å³ per formula unit, formation energy -50.77 eV per formula unit